Relaxed crystal structures (calculated, ±0.7 kcal/mol per atom)

### Li2CdCl4
Space group Imma (No. 74), 28 atoms in the conventional cell
Cell: a = 7.362 Å, b = 7.599 Å, c = 10.430 Å
Li ×4; neighbours 4 Cl at 2.35–2.39 Å
Li ×4; neighbours 6 Cl at 2.55–2.57 Å
Cd ×4; neighbours 6 Cl at 2.57–2.63 Å
Cl ×8; neighbours 3 Li at 2.35–2.55 Å, 1 Cd at 2.57 Å
Cl ×8; neighbours 2 Li at 2.39–2.57 Å, 2 Cd at 2.63 Å
Volume 145.9 Å³ per formula unit, formation energy −290 kcal/mol

---

### MgCd2Cl6O12
Space group Fdd2 (No. 43), 168 atoms in the conventional cell
Cell: a = 15.434 Å, b = 28.722 Å, c = 7.460 Å
Mg ×8; neighbours 4 O at 1.93–1.99 Å
Cd ×16; neighbours 1 O at 2.26 Å, 4 Cl at 2.46–2.79 Å
Cl ×16; neighbours 2 Cd at 2.46–2.48 Å
Cl ×16; neighbours 1 O at 1.67 Å, 1 Cd at 2.79 Å
Cl ×16; neighbours 1 O at 1.65 Å, 1 Cd at 2.58 Å
O ×16; neighbours 1 O at 1.21 Å
O ×16; neighbours 1 Cl at 1.65 Å, 1 Mg at 1.93 Å
O ×16; neighbours 1 Cl at 1.67 Å, 1 Mg at 1.99 Å, 1 Cd at 2.26 Å
O ×16; neighbours 1 O at 1.21 Å
O ×16; neighbours 1 O at 1.21 Å
O ×16; neighbours 1 O at 1.21 Å
Volume 413.4 Å³ per formula unit, formation energy −253 kcal/mol

---

### CdN4Cl6
Space group R-3c (No. 167), 66 atoms in the conventional cell
Cell: a = 16.108 Å, c = 7.834 Å
Cd ×6; neighbours 2 N at 1.96 Å
N ×6; neighbours 2 Cd at 1.96 Å
N ×18; neighbours 2 Cl at 1.70 Å
Cl ×36; neighbours 1 N at 1.70 Å
Volume 293.4 Å³ per formula unit, formation energy 256 kcal/mol
Same arrangement of atoms: CdN4Br6

---

### CdN4Cl6
Space group R-3c (No. 167), 66 atoms in the conventional cell
Cell: a = 16.535 Å, c = 7.815 Å
Cd ×6; neighbours 2 N at 1.95 Å
N ×6; neighbours 2 Cd at 1.95 Å
N ×18; neighbours 2 Cl at 1.70 Å
Cl ×36; neighbours 1 N at 1.70 Å
Volume 308.4 Å³ per formula unit, formation energy 257 kcal/mol

---

### CdNCl3
Space group Cmc2_1 (No. 36), 20 atoms in the conventional cell
Cell: a = 10.212 Å, b = 7.514 Å, c = 6.790 Å
Cd ×4; neighbours 4 Cl at 2.53 Å, 1 N at 2.68 Å
N ×4; neighbours 1 Cl at 1.57 Å, 1 Cd at 2.68 Å
Cl ×8; neighbours 2 Cd at 2.53 Å
Cl ×4; neighbours 1 N at 1.57 Å
Volume 130.3 Å³ per formula unit, formation energy −8 kcal/mol

---

### CdNCl3
Space group P-1 (No. 2), 10 atoms in the conventional cell
Cell: a = 5.528 Å, b = 6.479 Å, c = 7.034 Å, α = 78.21 °, β = 89.55 °, γ = 77.99 °
Cd ×1; neighbours 6 Cl at 2.47–2.77 Å
Cd ×1; neighbours 6 Cl at 2.48–2.75 Å
N ×2; neighbours 2 Cl at 1.78 Å
Cl ×2; neighbours 1 N at 1.78 Å, 2 Cd at 2.72–2.74 Å
Cl ×2; neighbours 1 N at 1.78 Å, 2 Cd at 2.75–2.77 Å
Cl ×2; neighbours 2 Cd at 2.47 Å
Volume 120.5 Å³ per formula unit, formation energy 16 kcal/mol

---

### Na2Cd3P4NClO14
Space group P1 (No. 1), 50 atoms in the conventional cell
Cell: a = 5.324 Å, b = 11.150 Å, c = 12.776 Å, α = 72.05 °, β = 78.01 °, γ = 76.24 °
Na ×1; neighbours 6 O at 2.29–2.59 Å
Na ×1; neighbours 6 O at 2.27–3.01 Å
Na ×1; neighbours 6 O at 2.27–3.01 Å
Na ×1; neighbours 6 O at 2.29–2.60 Å
Cd ×1; neighbours 5 O at 2.23–2.29 Å
Cd ×1; neighbours 5 O at 2.21–2.37 Å, 1 Cl at 2.69 Å
Cd ×1; neighbours 5 O at 2.21–2.37 Å, 1 Cl at 2.69 Å
Cd ×1; neighbours 5 O at 2.23–2.29 Å
Cd ×1; neighbours 4 O at 2.12–2.33 Å, 2 Cl at 2.66–2.74 Å
Cd ×1; neighbours 4 O at 2.12–2.33 Å, 2 Cl at 2.67–2.74 Å
P ×1; neighbours 4 O at 1.51–1.60 Å
P ×1; neighbours 4 O at 1.50–1.62 Å
P ×1; neighbours 4 O at 1.50–1.62 Å
P ×1; neighbours 4 O at 1.51–1.60 Å
P ×1; neighbours 4 O at 1.50–1.61 Å
P ×1; neighbours 4 O at 1.50–1.57 Å
P ×1; neighbours 4 O at 1.50–1.57 Å
P ×1; neighbours 4 O at 1.50–1.61 Å
N ×1
N ×1
Cl ×1; neighbours 3 Cd at 2.66–2.74 Å
Cl ×1; neighbours 3 Cd at 2.67–2.74 Å
O ×1; neighbours 1 P at 1.56 Å, 1 Cd at 2.33 Å
O ×1; neighbours 1 P at 1.50 Å, 1 Cd at 2.12 Å
O ×1; neighbours 1 P at 1.50 Å, 1 Cd at 2.12 Å
O ×1; neighbours 1 P at 1.56 Å, 1 Cd at 2.33 Å
O ×1; neighbours 2 P at 1.57–1.62 Å
O ×1; neighbours 2 P at 1.60 Å, 1 Na at 3.01 Å
O ×1; neighbours 2 P at 1.60 Å, 1 Na at 3.01 Å
O ×1; neighbours 2 P at 1.57–1.62 Å
O ×1; neighbours 1 P at 1.51 Å, 1 Cd at 2.21 Å, 1 Na at 2.37 Å
O ×1; neighbours 1 P at 1.51 Å, 1 Cd at 2.23 Å, 1 Na at 2.32 Å
O ×1; neighbours 1 P at 1.51 Å, 1 Cd at 2.23 Å, 1 Na at 2.32 Å
O ×1; neighbours 1 P at 1.51 Å, 1 Cd at 2.21 Å, 1 Na at 2.37 Å
O ×1; neighbours 1 P at 1.53 Å, 2 Cd at 2.27 Å
O ×1; neighbours 1 P at 1.52 Å, 2 Cd at 2.26–2.31 Å
O ×1; neighbours 1 P at 1.52 Å, 2 Cd at 2.26–2.31 Å
O ×1; neighbours 1 P at 1.53 Å, 2 Cd at 2.27 Å
O ×1; neighbours 1 P at 1.50 Å, 1 Cd at 2.23 Å, 1 Na at 2.29 Å
O ×1; neighbours 1 P at 1.51 Å, 1 Cd at 2.21 Å, 1 Na at 2.33 Å
O ×1; neighbours 1 P at 1.51 Å, 1 Cd at 2.21 Å, 1 Na at 2.33 Å
O ×1; neighbours 1 P at 1.50 Å, 1 Cd at 2.23 Å, 1 Na at 2.29 Å
O ×1; neighbours 1 P at 1.50 Å, 1 Cd at 2.37 Å, 2 Na at 2.48–2.59 Å
O ×1; neighbours 1 P at 1.53 Å, 1 Cd at 2.24 Å, 2 Na at 2.37 Å
O ×1; neighbours 1 P at 1.53 Å, 1 Cd at 2.24 Å, 2 Na at 2.37 Å
O ×1; neighbours 1 P at 1.50 Å, 1 Cd at 2.37 Å, 2 Na at 2.47–2.60 Å
O ×1; neighbours 1 P at 1.52 Å, 2 Na at 2.27–2.59 Å, 1 Cd at 2.29 Å
O ×1; neighbours 1 P at 1.50 Å, 1 Cd at 2.34 Å, 1 Na at 2.39 Å
O ×1; neighbours 1 P at 1.50 Å, 1 Cd at 2.34 Å, 1 Na at 2.39 Å
O ×1; neighbours 1 P at 1.52 Å, 2 Na at 2.27–2.60 Å, 1 Cd at 2.29 Å
Volume 346.7 Å³ per formula unit, formation energy −1088 kcal/mol

---

### Na2CdCl4
Space group Pbam (No. 55), 14 atoms in the conventional cell
Cell: a = 6.947 Å, b = 11.852 Å, c = 3.898 Å
Na ×4; neighbours 7 Cl at 2.80–3.43 Å
Cd ×2; neighbours 6 Cl at 2.57–2.65 Å
Cl ×4; neighbours 2 Cd at 2.65 Å, 3 Na at 2.88–3.43 Å
Cl ×4; neighbours 1 Cd at 2.57 Å, 4 Na at 2.80 Å
Volume 160.5 Å³ per formula unit, formation energy −291 kcal/mol